Crystal structures (computed, machine-learned potential, ±0.03 eV per atom)

ZnS
Space group P1 (No. 1), 100 atoms in the conventional cell
Cell: a = 12.239 Å, b = 12.702 Å, c = 14.096 Å, α = 101.30 °, β = 93.63 °, γ = 95.15 °
Zn: neighbours 2 to 5 S at 2.20–2.79 Å, 0 to 1 Zn at 2.34–2.49 Å
S: neighbours 0 to 1 S at 2.08–2.11 Å, 2 to 5 Zn at 2.20–2.79 Å
Volume 42.7 Å³ per formula unit, formation energy -1.12 eV per formula unit

Li2Mn4P4O15
Space group C2/c (No. 15), 200 atoms in the conventional cell
Cell: a = 10.691 Å, b = 14.258 Å, c = 18.209 Å, β = 102.31 °
Li ×8 at 0.7518 0.2245 0.7326; neighbours 3 O at 1.93–2.02 Å
Li ×8 at 0.6337 0.9823 0.9370; neighbours 2 O at 1.85–1.92 Å
Mn ×8 at 0.0898 0.0547 0.5719; neighbours 6 O at 2.05–2.29 Å
Mn ×8 at 0.4115 0.3098 0.9395; neighbours 6 O at 2.02–2.37 Å
Mn ×4 at 0.7500 0.7500 0.5000; neighbours 6 O at 2.11–2.24 Å
Mn ×4 at 0.5000 0.3183 0.7500; neighbours 6 O at 2.17–2.21 Å
Mn ×4 at 0.5000 0.0156 0.7500; neighbours 4 O at 2.03–2.10 Å
Mn ×4 at 0.5000 0.5467 0.7500; neighbours 6 O at 2.11–2.25 Å
P ×8 at 0.1657 0.9353 0.9042; neighbours 4 O at 1.49–1.61 Å
P ×8 at 0.1770 0.1406 0.9020; neighbours 4 O at 1.48–1.62 Å
P ×8 at 0.2208 0.9275 0.6795; neighbours 4 O at 1.50–1.57 Å
P ×8 at 0.3772 0.1619 0.6307; neighbours 4 O at 1.52–1.54 Å
O ×8 at 0.1046 0.9305 0.8215; neighbours 1 P at 1.51 Å, 2 Mn at 2.21–2.25 Å
O ×8 at 0.1399 0.0152 0.6874; neighbours 1 P at 1.54 Å, 2 Mn at 2.11–2.13 Å
O ×8 at 0.2339 0.0361 0.9216; neighbours 2 P at 1.61 Å
O ×8 at 0.2708 0.8676 0.9331; neighbours 1 P at 1.49 Å, 1 Mn at 2.11 Å
O ×8 at 0.2869 0.2024 0.9340; neighbours 1 P at 1.48 Å, 1 Mn at 2.02 Å
O ×8 at 0.2280 0.9299 0.5942; neighbours 1 P at 1.57 Å, 1 Li at 1.85 Å, 2 Mn at 2.27–2.29 Å
O ×8 at 0.2396 0.1469 0.5847; neighbours 1 P at 1.54 Å, 2 Mn at 2.05–2.15 Å
O ×8 at 0.3519 0.3349 0.8142; neighbours 1 P at 1.55 Å, 1 Li at 2.01 Å, 2 Mn at 2.17–2.26 Å
O ×8 at 0.3490 0.9263 0.7328; neighbours 1 P at 1.50 Å, 1 Mn at 2.03 Å
O ×8 at 0.3739 0.2025 0.7076; neighbours 1 P at 1.52 Å, 1 Li at 1.93 Å, 1 Mn at 2.17 Å
O ×8 at 0.3688 0.6470 0.6828; neighbours 1 P at 1.52 Å, 1 Li at 2.02 Å, 1 Mn at 2.19 Å
O ×8 at 0.5582 0.4362 0.9503; neighbours 1 P at 1.56 Å, 3 Mn at 2.17–2.37 Å
O ×8 at 0.5658 0.6493 0.9428; neighbours 1 P at 1.54 Å, 2 Mn at 2.11–2.18 Å
O ×8 at 0.5639 0.2305 0.9178; neighbours 1 P at 1.54 Å, 2 Mn at 2.09–2.24 Å
O ×8 at 0.5510 0.0677 0.8603; neighbours 1 P at 1.54 Å, 1 Li at 1.92 Å, 1 Mn at 2.10 Å
Volume 339.0 Å³ per formula unit, formation energy -62.14 eV per formula unit